# Crystal structure (calculated, ±0.03 eV/atom)

### Mg2Al4Si5O18
Space group Cccm (No. 66), 116 atoms in the conventional cell
Cell: a = 9.688 Å, b = 17.035 Å, c = 9.333 Å
Mg ×8 at 0.5000 0.1624 0.7500; neighbours 6 O at 2.09 Å
Al ×8 at 0.2500 0.2500 0.7499; neighbours 4 O at 1.75 Å
Al ×8 at 0.3081 0.0509 0.0000; neighbours 4 O at 1.70–1.77 Å
Si ×8 at 0.4222 0.3070 0.0000; neighbours 4 O at 1.58–1.63 Å
Si ×4 at 0.5000 0.0000 0.2500; neighbours 4 O at 1.63 Å
Si ×8 at 0.2618 0.3646 0.5000; neighbours 4 O at 1.57–1.63 Å
O ×16 at 0.4164 0.0626 0.8489; neighbours 1 Si at 1.63 Å, 1 Al at 1.77 Å, 1 Mg at 2.10 Å
O ×16 at 0.3112 0.1736 0.3584; neighbours 1 Si at 1.63 Å, 1 Al at 1.75 Å, 1 Mg at 2.10 Å
O ×8 at 0.5802 0.3348 0.0000; neighbours 2 Si at 1.60 Å
O ×8 at 0.7496 0.4566 0.0000; neighbours 1 Si at 1.57 Å, 1 Al at 1.70 Å
O ×8 at 0.1850 0.1228 0.0000; neighbours 1 Si at 1.58 Å, 1 Al at 1.71 Å
O ×16 at 0.8973 0.2477 0.6414; neighbours 1 Si at 1.63 Å, 1 Al at 1.75 Å, 1 Mg at 2.09 Å
Volume 385.1 Å³ per formula unit, formation energy -3.305 eV/atom

* * *

# Crystal structures (±0.03 eV per atom)

SrMg2Al6Si9O30
Space group P1 (No. 1), 96 atoms in the conventional cell
Cell: a = 10.053 Å, b = 10.092 Å, c = 14.142 Å, α = 89.37 °, β = 89.55 °, γ = 60.77 °
Sr: neighbours 9 to 10 O at 2.61–3.25 Å
Mg: neighbours 6 O at 2.01–2.23 Å
Al: neighbours 4 O at 1.66–1.79 Å
Si: neighbours 4 O at 1.56–1.65 Å
O: neighbours 0 to 2 Si at 1.56–1.65 Å, 0 to 2 Al at 1.66–1.79 Å, 0 to 1 Sr at 2.61–3.25 Å, 0 to 1 Mg at 2.01–2.23 Å
Volume 626.0 Å³ per formula unit, formation energy -158.01 eV per formula unit

Mg6AlSnO8
Space group P1 (No. 1), 16 atoms in the conventional cell
Cell: a = 4.062 Å, b = 4.069 Å, c = 10.806 Å, α = 82.63 °, β = 87.47 °, γ = 89.90 °
Mg ×1; neighbours 6 O at 2.03–2.13 Å
Mg ×1; neighbours 5 O at 2.00–2.11 Å
Mg ×1; neighbours 6 O at 2.04–2.21 Å
Mg ×1; neighbours 5 O at 2.04–2.24 Å
Mg ×1; neighbours 6 O at 2.03–2.21 Å
Mg ×1; neighbours 5 O at 2.03–2.19 Å
Al ×1; neighbours 6 O at 1.81–2.04 Å
Sn ×1; neighbours 4 O at 2.13–2.75 Å
O ×1; neighbours 1 Al at 1.81 Å, 4 Mg at 2.07 Å
O ×1; neighbours 1 Al at 1.84 Å, 4 Mg at 2.06 Å
O ×1; neighbours 6 Mg at 2.03–2.13 Å
O ×1; neighbours 5 Mg at 2.03–2.08 Å
O ×1; neighbours 2 Al at 2.03 Å, 4 Mg at 2.03–2.24 Å
O ×1; neighbours 3 Mg at 2.00–2.08 Å, 2 Sn at 2.13–2.72 Å
O ×1; neighbours 4 Mg at 2.03–2.21 Å, 2 Al at 2.03 Å
O ×1; neighbours 3 Mg at 2.00–2.08 Å, 2 Sn at 2.13–2.75 Å
Volume 177.0 Å³ per formula unit, formation energy -44.01 eV per formula unit

SrMg6AlO8
Space group Pm (No. 6), 16 atoms in the conventional cell
Cell: a = 4.918 Å, b = 7.175 Å, c = 5.809 Å, β = 90.41 °
Sr ×1; neighbours 6 O at 2.43–3.37 Å
Mg ×1; neighbours 4 O at 1.95–2.03 Å
Mg ×1; neighbours 4 O at 2.02–2.11 Å
Mg ×2; neighbours 4 O at 1.99–2.10 Å
Mg ×2; neighbours 4 O at 1.97–2.00 Å
Al ×1; neighbours 4 O at 1.76–1.80 Å
O ×2; neighbours 1 Al at 1.76 Å, 2 Mg at 2.00–2.02 Å, 1 Sr at 2.43 Å
O ×2; neighbours 4 Mg at 1.95–2.02 Å
O ×1; neighbours 1 Al at 1.80 Å, 3 Mg at 2.03–2.10 Å
O ×1; neighbours 3 Mg at 2.01–2.02 Å, 2 Sr at 2.48–3.37 Å
O ×1; neighbours 1 Al at 1.79 Å, 3 Mg at 2.00 Å
O ×1; neighbours 3 Mg at 1.98–2.11 Å, 2 Sr at 2.57–2.66 Å
Volume 205.0 Å³ per formula unit, formation energy -46.20 eV per formula unit

MgAlW2TeO8
Space group P1 (No. 1), 13 atoms in the conventional cell
Cell: a = 4.824 Å, b = 5.067 Å, c = 7.872 Å, α = 101.65 °, β = 93.54 °, γ = 106.85 °
Mg ×1; neighbours 4 O at 2.07–2.24 Å
Al ×1; neighbours 6 O at 1.86–1.91 Å
Te ×1; neighbours 1 O at 2.08 Å
W ×1; neighbours 6 O at 1.84–2.20 Å
W ×1; neighbours 6 O at 1.73–2.70 Å
O ×1; neighbours 1 W at 1.84 Å, 1 Al at 1.90 Å, 1 Mg at 2.07 Å
O ×1; neighbours 1 W at 1.89 Å, 1 Te at 2.08 Å, 1 Mg at 2.20 Å
O ×1; neighbours 2 W at 1.91–2.19 Å, 1 Al at 1.91 Å
O ×1; neighbours 1 Al at 1.87 Å, 2 W at 1.90–2.20 Å
O ×1; neighbours 1 W at 1.73 Å, 1 Mg at 2.08 Å
O ×1; neighbours 1 W at 1.77 Å, 1 Al at 1.86 Å
O ×1; neighbours 1 Al at 1.89 Å, 2 W at 1.95–2.70 Å, 1 Mg at 2.24 Å
O ×1; neighbours 1 Al at 1.90 Å, 2 W at 1.91–2.08 Å
Volume 178.9 Å³ per formula unit, formation energy -28.06 eV per formula unit

MgAl4Ti2O10
Space group P-1 (No. 2), 17 atoms in the conventional cell
Cell: a = 3.488 Å, b = 5.176 Å, c = 10.848 Å, α = 95.62 °, β = 90.91 °, γ = 109.35 °
Mg ×1; neighbours 6 O at 2.00–2.18 Å
Ti ×2; neighbours 5 O at 1.91–2.21 Å
Al ×2; neighbours 5 O at 1.79–1.94 Å
Al ×2; neighbours 5 O at 1.83–1.99 Å
O ×2; neighbours 3 Al at 1.80–1.94 Å, 1 Mg at 2.00 Å
O ×2; neighbours 3 Al at 1.88–1.99 Å, 1 Ti at 2.21 Å
O ×2; neighbours 1 Al at 1.79 Å, 1 Ti at 1.98 Å, 2 Mg at 2.15–2.18 Å
O ×2; neighbours 1 Al at 1.79 Å, 2 Ti at 1.93–2.02 Å
O ×2; neighbours 2 Al at 1.83 Å, 1 Ti at 1.91 Å
Volume 183.6 Å³ per formula unit, formation energy -54.16 eV per formula unit

Mg6AlTiO8
Space group P4/mmm (No. 123), 16 atoms in the conventional cell
Cell: a = 4.247 Å, c = 8.391 Å
Mg ×1; neighbours 6 O at 2.08–2.12 Å
Mg ×1; neighbours 6 O at 2.11 Å
Mg ×4; neighbours 6 O at 2.07–2.14 Å
Ti ×1; neighbours 6 O at 2.12–2.37 Å
Al ×1; neighbours 6 O at 1.83–2.12 Å
O ×2; neighbours 1 Al at 1.83 Å, 4 Mg at 2.14 Å, 1 Ti at 2.37 Å
O ×2; neighbours 6 Mg at 2.08–2.12 Å
O ×2; neighbours 2 Al at 2.12 Å, 4 Mg at 2.12 Å
O ×2; neighbours 4 Mg at 2.07–2.12 Å, 2 Ti at 2.12 Å
Volume 151.4 Å³ per formula unit, formation energy -44.67 eV per formula unit
Same arrangement of atoms: Mg6NiYO8, Mg6CdMnO8, Mg6NiBiO8, Mg6CdVO8

Tl4MgAl4O12
Space group P1 (No. 1), 21 atoms in the conventional cell
Cell: a = 5.307 Å, b = 5.313 Å, c = 9.447 Å, α = 86.84 °, β = 75.20 °, γ = 87.44 °
Mg ×1; neighbours 4 O at 1.98–2.02 Å
Al ×1; neighbours 6 O at 1.89–2.03 Å
Al ×1; neighbours 4 O at 1.72–1.77 Å
Al ×1; neighbours 5 O at 1.77–2.06 Å
Al ×1; neighbours 4 O at 1.74–1.81 Å
Tl ×1; neighbours 9 O at 2.21–2.98 Å
Tl ×1; neighbours 7 O at 2.15–3.03 Å
Tl ×1; neighbours 6 O at 2.11–2.97 Å
Tl ×1; neighbours 7 O at 2.53–2.99 Å
O ×1; neighbours 1 Al at 1.89 Å, 1 Mg at 2.00 Å, 3 Tl at 2.18–2.82 Å
O ×1; neighbours 1 Al at 1.75 Å, 1 Mg at 1.98 Å, 1 Tl at 2.27 Å
O ×1; neighbours 2 Al at 1.89–1.94 Å, 2 Tl at 2.21–2.37 Å
O ×1; neighbours 2 Al at 1.95–2.03 Å, 3 Tl at 2.15–2.81 Å
O ×1; neighbours 2 Al at 1.76 Å, 2 Tl at 2.24–2.95 Å
O ×1; neighbours 1 Al at 1.77 Å, 3 Tl at 2.13–2.84 Å
O ×1; neighbours 1 Al at 1.81 Å, 2 Tl at 2.24–2.28 Å
O ×1; neighbours 2 Al at 1.99–2.06 Å, 3 Tl at 2.18–2.85 Å
O ×1; neighbours 1 Al at 1.74 Å, 1 Mg at 1.98 Å, 1 Tl at 2.11 Å
O ×1; neighbours 2 Al at 1.86–1.91 Å, 4 Tl at 2.25–3.03 Å
O ×1; neighbours 2 Al at 1.72–1.80 Å, 1 Mg at 2.02 Å, 2 Tl at 2.98 Å
O ×1; neighbours 2 Al at 1.77–1.91 Å, 3 Tl at 2.17–2.75 Å
Volume 257.0 Å³ per formula unit, formation energy -43.94 eV per formula unit

Mg6AlVO8
Space group P4/mmm (No. 123), 16 atoms in the conventional cell
Cell: a = 4.151 Å, c = 8.787 Å
Mg ×1; neighbours 6 O at 2.08–2.17 Å
Mg ×1; neighbours 6 O at 2.08–2.22 Å
Mg ×4; neighbours 6 O at 2.08–2.22 Å
Al ×1; neighbours 6 O at 1.79–2.08 Å
V ×1; neighbours 6 O at 2.08–2.60 Å
O ×2; neighbours 1 Al at 1.79 Å, 4 Mg at 2.12 Å, 1 V at 2.60 Å
O ×2; neighbours 6 Mg at 2.08–2.22 Å
O ×2; neighbours 4 Mg at 2.08–2.22 Å, 2 Al at 2.08 Å
O ×2; neighbours 4 Mg at 2.08–2.18 Å, 2 V at 2.08 Å
Volume 151.4 Å³ per formula unit, formation energy -44.67 eV per formula unit
Same arrangement of atoms: Mg6AlFeO8